Relaxed crystal structures (calculated, ±0.7 kcal/mol per atom)

Na12B26O45
Space group Iba2 (No. 45), 332 atoms in the conventional cell
Cell: a = 9.493 Å, b = 33.156 Å, c = 10.601 Å
Na ×8 at 0.4351 0.0454 0.3543; neighbours 7 O at 2.37–2.98 Å
Na ×8 at 0.8407 0.1238 0.4483; neighbours 6 O at 2.33–2.78 Å
Na ×8 at 0.8848 0.2970 0.1320; neighbours 7 O at 2.21–2.77 Å
Na ×8 at 0.6062 0.3004 0.4983; neighbours 7 O at 2.24–2.73 Å
Na ×8 at 0.0801 0.0445 0.2672; neighbours 7 O at 2.27–2.95 Å
Na ×8 at 0.8775 0.3726 0.6727; neighbours 5 O at 2.30–2.76 Å
B ×8 at 0.3971 0.4761 0.4915; neighbours 3 O at 1.36–1.39 Å
B ×8 at 0.8344 0.2298 0.4608; neighbours 3 O at 1.35–1.38 Å
B ×8 at 0.2476 0.4563 0.3099; neighbours 4 O at 1.44–1.50 Å
B ×8 at 0.9115 0.3456 0.3853; neighbours 3 O at 1.36–1.38 Å
B ×8 at 0.6260 0.1978 0.3610; neighbours 4 O at 1.46–1.50 Å
B ×8 at 0.3421 0.2334 0.6680; neighbours 3 O at 1.35–1.38 Å
B ×8 at 0.7001 0.1180 0.7034; neighbours 4 O at 1.42–1.51 Å
B ×8 at 0.8071 0.1144 0.9074; neighbours 4 O at 1.45–1.50 Å
B ×8 at 0.8528 0.1944 0.2663; neighbours 4 O at 1.45–1.50 Å
B ×8 at 0.7035 0.4359 0.5859; neighbours 3 O at 1.35–1.39 Å
B ×8 at 0.0684 0.1517 0.2384; neighbours 3 O at 1.36–1.38 Å
B ×8 at 0.6453 0.0067 0.1245; neighbours 3 O at 1.37–1.40 Å
B ×8 at 0.8208 0.4381 0.0368; neighbours 4 O at 1.44–1.51 Å
O ×8 at 0.7480 0.0915 0.8042; neighbours 2 B at 1.45 Å, 2 Na at 2.29–2.37 Å
O ×8 at 0.6796 0.3559 0.1593; neighbours 2 B at 1.37–1.51 Å, 2 Na at 2.34–2.77 Å
O ×8 at 0.3659 0.4116 0.0045; neighbours 2 B at 1.35–1.46 Å, 1 Na at 2.95 Å
O ×8 at 0.1919 0.2720 0.4485; neighbours 2 B at 1.36–1.50 Å, 2 Na at 2.24–2.59 Å
O ×8 at 0.3088 0.4297 0.2120; neighbours 2 B at 1.36–1.48 Å, 2 Na at 2.62–2.78 Å
O ×8 at 0.3701 0.4786 0.3658; neighbours 2 B at 1.36–1.50 Å, 2 Na at 2.38–2.47 Å
O ×8 at 0.0169 0.3226 0.4348; neighbours 2 B at 1.36–1.46 Å, 1 Na at 2.44 Å
O ×8 at 0.3628 0.0986 0.0982; neighbours 2 B at 1.42–1.44 Å, 2 Na at 2.64–2.76 Å
O ×8 at 0.9096 0.3545 0.2588; neighbours 2 B at 1.37–1.50 Å, 2 Na at 2.30–2.34 Å
O ×8 at 0.9536 0.1715 0.1930; neighbours 2 B at 1.36–1.45 Å, 1 Na at 2.33 Å
O ×8 at 0.6721 0.0679 0.3995; neighbours 2 B at 1.44–1.47 Å, 2 Na at 2.42–2.50 Å
O ×8 at 0.6025 0.2541 0.0665; neighbours 2 B at 1.38 Å, 2 Na at 2.61–2.76 Å
O ×8 at 0.3451 0.0133 0.7516; neighbours 2 B at 1.37–1.47 Å, 2 Na at 2.39–2.58 Å
O ×8 at 0.5780 0.2865 0.8743; neighbours 2 B at 1.35–1.46 Å, 1 Na at 2.24 Å
O ×4 at 0.5000 0.5000 0.5474; neighbours 2 B at 1.39 Å, 2 Na at 2.86 Å
O ×8 at 0.5887 0.0284 0.5792; neighbours 2 B at 1.37–1.47 Å, 2 Na at 2.85–2.98 Å
O ×8 at 0.9264 0.1397 0.8627; neighbours 2 B at 1.38–1.49 Å, 2 Na at 2.45–2.47 Å
O ×8 at 0.6717 0.4505 0.0696; neighbours 2 B at 1.36–1.51 Å, 2 Na at 2.27–2.78 Å
O ×8 at 0.7088 0.0339 0.0409; neighbours 2 B at 1.39–1.40 Å, 1 Na at 2.43 Å
O ×8 at 0.2983 0.2737 0.1782; neighbours 2 B at 1.36–1.50 Å, 2 Na at 2.29–2.53 Å
O ×8 at 0.2345 0.3297 0.3135; neighbours 2 B at 1.47 Å, 2 Na at 2.32 Å
O ×8 at 0.1954 0.3589 0.9634; neighbours 2 B at 1.38–1.50 Å, 2 Na at 2.37–2.73 Å
O ×8 at 0.0647 0.2808 0.2537; neighbours 2 B at 1.35–1.46 Å, 1 Na at 2.21 Å
Volume 834.2 Å³ per formula unit, formation energy -5097 kcal/mol

NaB3O5
Space group P2_1/c (No. 14), 108 atoms in the conventional cell
Cell: a = 8.882 Å, b = 11.041 Å, c = 12.018 Å, β = 90.13 °
Na ×4 at 0.9070 0.3698 0.5625; neighbours 7 O at 2.32–3.04 Å
Na ×4 at 0.4362 0.3345 0.7879; neighbours 7 O at 2.32–2.83 Å
Na ×4 at 0.1107 0.4101 0.9220; neighbours 6 O at 2.22–2.77 Å
B ×4 at 0.1410 0.3325 0.1411; neighbours 3 O at 1.36–1.38 Å
B ×4 at 0.7904 0.4612 0.3458; neighbours 3 O at 1.35–1.40 Å
B ×4 at 0.2937 0.6191 0.8362; neighbours 4 O at 1.46–1.48 Å
B ×4 at 0.2515 0.3420 0.5369; neighbours 4 O at 1.44–1.50 Å
B ×4 at 0.6443 0.3975 0.9636; neighbours 3 O at 1.35–1.39 Å
B ×4 at 0.8635 0.2600 0.2874; neighbours 3 O at 1.35–1.38 Å
B ×4 at 0.4862 0.2215 0.5835; neighbours 3 O at 1.35–1.39 Å
B ×4 at 0.8238 0.4567 0.8104; neighbours 4 O at 1.46–1.48 Å
B ×4 at 0.7757 0.6159 0.6741; neighbours 3 O at 1.34–1.39 Å
O ×4 at 0.2764 0.5188 0.7548; neighbours 2 B at 1.36–1.48 Å, 2 Na at 2.51–2.77 Å
O ×4 at 0.6740 0.4261 0.8563; neighbours 2 B at 1.35–1.48 Å, 1 Na at 2.48 Å
O ×4 at 0.8030 0.4970 0.6949; neighbours 2 B at 1.36–1.47 Å, 1 Na at 2.32 Å
O ×4 at 0.1018 0.4501 0.1219; neighbours 2 B at 1.36–1.47 Å, 2 Na at 2.44–2.49 Å
O ×4 at 0.7188 0.6627 0.5804; neighbours 2 B at 1.34–1.44 Å, 1 Na at 2.83 Å
O ×4 at 0.7279 0.0680 0.5527; neighbours 2 B at 1.36–1.46 Å, 1 Na at 2.28 Å
O ×4 at 0.1483 0.8470 0.1302; neighbours 2 B at 1.38–1.40 Å, 1 Na at 2.38 Å
O ×4 at 0.8215 0.2132 0.6820; neighbours 2 B at 1.35–1.47 Å, 1 Na at 2.37 Å
O ×4 at 0.5164 0.1737 0.4790; neighbours 2 B at 1.39 Å, 1 Na at 2.40 Å
O ×4 at 0.8105 0.5403 0.4303; neighbours 2 B at 1.35–1.47 Å, 2 Na at 2.61–2.70 Å
O ×4 at 0.5602 0.3216 0.1747; neighbours 2 B at 1.36–1.46 Å, 1 Na at 2.46 Å
O ×4 at 0.1970 0.2983 0.2432; neighbours 2 B at 1.38–1.39 Å, 1 Na at 2.64 Å
O ×4 at 0.6140 0.6881 0.4007; neighbours 2 B at 1.35–1.45 Å, 1 Na at 2.32 Å
O ×4 at 0.1312 0.2486 0.5566; neighbours 2 B at 1.36–1.50 Å, 2 Na at 2.39 Å
O ×4 at 0.0797 0.6498 0.1851; neighbours 2 B at 1.36–1.46 Å, 2 Na at 2.22–3.04 Å
Volume 98.2 Å³ per formula unit, formation energy -556 kcal/mol

Na2B4O7
Space group P-1 (No. 2), 52 atoms in the conventional cell
Cell: a = 6.499 Å, b = 8.575 Å, c = 10.412 Å, α = 93.14 °, β = 94.81 °, γ = 90.51 °
Na ×2 at 0.5581 0.0798 0.1437; neighbours 6 O at 2.25–2.67 Å
Na ×2 at 0.5288 0.5398 0.7684; neighbours 6 O at 2.25–2.82 Å
Na ×2 at 0.8246 0.6590 0.9812; neighbours 7 O at 2.28–2.87 Å
Na ×2 at 0.8900 0.8704 0.3864; neighbours 7 O at 2.34–2.98 Å
B ×2 at 0.6541 0.2412 0.5918; neighbours 3 O at 1.35–1.40 Å
B ×2 at 0.6104 0.8208 0.5773; neighbours 3 O at 1.35–1.39 Å
B ×2 at 0.9482 0.4490 0.2813; neighbours 3 O at 1.36 Å
B ×2 at 0.8434 0.0547 0.8679; neighbours 3 O at 1.35–1.39 Å
B ×2 at 0.8823 0.3140 0.7999; neighbours 4 O at 1.43–1.48 Å
B ×2 at 0.7492 0.2406 0.3686; neighbours 4 O at 1.44–1.48 Å
B ×2 at 0.9299 0.8221 0.7300; neighbours 4 O at 1.44–1.49 Å
B ×2 at 0.6719 0.2785 0.9756; neighbours 3 O at 1.30–1.45 Å
O ×2 at 0.8587 0.1366 0.2858; neighbours 2 B at 1.44 Å, 2 Na at 2.38–2.57 Å
O ×2 at 0.8012 0.2207 0.5081; neighbours 2 B at 1.35–1.48 Å, 1 Na at 2.37 Å
O ×2 at 0.2173 0.5954 0.6574; neighbours 2 B at 1.36–1.46 Å, 1 Na at 2.31 Å
O ×2 at 0.4744 0.7918 0.6646; neighbours 2 B at 1.35–1.48 Å, 2 Na at 2.25–2.48 Å
O ×2 at 0.3107 0.6952 0.2864; neighbours 2 B at 1.35–1.48 Å, 1 Na at 2.34 Å
O ×2 at 0.0340 0.8443 0.1875; neighbours 2 B at 1.36–1.47 Å, 2 Na at 2.34–2.84 Å
O ×2 at 0.1831 0.6247 0.0745; neighbours 2 B at 1.40–1.48 Å, 3 Na at 2.47–2.82 Å
O ×2 at 0.0489 0.4007 0.7555; neighbours 2 B at 1.36–1.43 Å, 2 Na at 2.74–2.87 Å
O ×2 at 0.4494 0.1978 0.5541; neighbours 2 B at 1.39 Å, 1 Na at 2.42 Å
O ×2 at 0.3061 0.8871 0.0552; neighbours 2 B at 1.39–1.45 Å, 2 Na at 2.35–2.41 Å
O ×2 at 0.4740 0.6791 0.9517; neighbours 1 B at 1.30 Å, 3 Na at 2.25–2.35 Å
O ×2 at 0.8998 0.6529 0.7491; neighbours 2 B at 1.37–1.49 Å, 2 Na at 2.50–2.62 Å
O ×2 at 0.8075 0.8661 0.6106; neighbours 2 B at 1.35–1.49 Å, 2 Na at 2.44–2.98 Å
O ×2 at 0.8505 0.8981 0.8470; neighbours 2 B at 1.35–1.48 Å, 2 Na at 2.56–2.67 Å
Volume 144.3 Å³ per formula unit, formation energy -795 kcal/mol

Na2B8O13
Space group P2_1 (No. 4), 92 atoms in the conventional cell
Cell: a = 10.401 Å, b = 7.962 Å, c = 11.567 Å, β = 100.33 °
Na ×2 at 0.9651 0.0164 0.3851; neighbours 7 O at 2.35–2.95 Å
Na ×2 at 0.4787 0.4728 0.3878; neighbours 7 O at 2.35–2.95 Å
Na ×2 at 0.7795 0.5973 0.0627; neighbours 6 O at 2.34–2.73 Å
Na ×2 at 0.2845 0.7527 0.1494; neighbours 6 O at 2.22–2.71 Å
B ×2 at 0.7998 0.3219 0.4434; neighbours 3 O at 1.35–1.38 Å
B ×2 at 0.2933 0.1881 0.4403; neighbours 3 O at 1.35–1.38 Å
B ×2 at 0.1559 0.6128 0.3945; neighbours 3 O at 1.34–1.39 Å
B ×2 at 0.9581 0.4411 0.3301; neighbours 4 O at 1.45–1.48 Å
B ×2 at 0.6599 0.9032 0.4026; neighbours 3 O at 1.34–1.38 Å
B ×2 at 0.4546 0.0581 0.3327; neighbours 4 O at 1.45–1.48 Å
B ×2 at 0.2184 0.9860 0.2922; neighbours 3 O at 1.35–1.39 Å
B ×2 at 0.1539 0.4127 0.2406; neighbours 3 O at 1.34–1.39 Å
B ×2 at 0.7254 0.5212 0.2905; neighbours 3 O at 1.35–1.40 Å
B ×2 at 0.8245 0.1075 0.1231; neighbours 3 O at 1.34–1.39 Å
B ×2 at 0.6507 0.0923 0.2431; neighbours 3 O at 1.34–1.39 Å
B ×2 at 0.0143 0.9185 0.1344; neighbours 4 O at 1.46 Å
B ×2 at 0.3337 0.3839 0.1267; neighbours 3 O at 1.35–1.38 Å
B ×2 at 0.5210 0.5801 0.1341; neighbours 4 O at 1.45–1.49 Å
B ×2 at 0.9813 0.1622 0.9999; neighbours 3 O at 1.35–1.40 Å
B ×2 at 0.4879 0.3362 0.9999; neighbours 3 O at 1.34–1.40 Å
O ×2 at 0.2315 0.7265 0.4666; neighbours 2 B at 1.37 Å
O ×2 at 0.9170 0.3135 0.4095; neighbours 2 B at 1.35–1.48 Å, 2 Na at 2.44–2.95 Å
O ×2 at 0.0354 0.5670 0.4071; neighbours 2 B at 1.34–1.48 Å, 1 Na at 2.44 Å
O ×2 at 0.7383 0.7931 0.4753; neighbours 2 B at 1.37 Å
O ×2 at 0.1932 0.0876 0.3835; neighbours 2 B at 1.38 Å, 1 Na at 2.44 Å
O ×2 at 0.4130 0.1877 0.4105; neighbours 2 B at 1.35–1.48 Å, 2 Na at 2.40–2.95 Å
O ×2 at 0.5348 0.9352 0.4101; neighbours 2 B at 1.34–1.48 Å, 1 Na at 2.39 Å
O ×2 at 0.8444 0.5211 0.2602; neighbours 2 B at 1.35–1.45 Å, 1 Na at 2.34 Å
O ×2 at 0.2190 0.5385 0.3116; neighbours 2 B at 1.39 Å, 2 Na at 2.71–2.74 Å
O ×2 at 0.7019 0.4264 0.3870; neighbours 2 B at 1.38–1.40 Å, 1 Na at 2.35 Å
O ×2 at 0.0338 0.3622 0.2507; neighbours 2 B at 1.34–1.45 Å
O ×2 at 0.1213 0.8882 0.2334; neighbours 2 B at 1.36–1.47 Å, 2 Na at 2.36–2.79 Å
O ×2 at 0.3400 0.9742 0.2673; neighbours 2 B at 1.35–1.46 Å, 1 Na at 2.24 Å
O ×2 at 0.7235 0.9874 0.3255; neighbours 2 B at 1.38 Å, 1 Na at 2.49 Å
O ×2 at 0.9033 0.9893 0.1805; neighbours 2 B at 1.34–1.47 Å, 1 Na at 2.35 Å
O ×2 at 0.5276 0.1357 0.2507; neighbours 2 B at 1.34–1.45 Å
O ×2 at 0.6268 0.6146 0.2311; neighbours 2 B at 1.35–1.45 Å, 2 Na at 2.73–2.82 Å
O ×2 at 0.2175 0.3387 0.1592; neighbours 2 B at 1.38 Å
O ×2 at 0.4103 0.5065 0.1831; neighbours 2 B at 1.35–1.49 Å, 2 Na at 2.35 Å
O ×2 at 0.9730 0.7572 0.0801; neighbours 2 B at 1.35–1.46 Å, 1 Na at 2.36 Å
O ×2 at 0.8556 0.1871 0.0248; neighbours 2 B at 1.39 Å, 1 Na at 2.32 Å
O ×2 at 0.7090 0.1562 0.1553; neighbours 2 B at 1.37 Å
O ×2 at 0.0570 0.0335 0.0503; neighbours 2 B at 1.36–1.46 Å, 1 Na at 2.38 Å
O ×2 at 0.4711 0.7391 0.0814; neighbours 2 B at 1.34–1.46 Å, 1 Na at 2.22 Å
O ×2 at 0.3649 0.3055 0.0297; neighbours 2 B at 1.37–1.40 Å, 1 Na at 2.36 Å
O ×2 at 0.5626 0.4664 0.0494; neighbours 2 B at 1.36–1.46 Å, 1 Na at 2.46 Å
Volume 235.6 Å³ per formula unit, formation energy -1427 kcal/mol

Na3BO3
Space group P2_1/c (No. 14), 28 atoms in the conventional cell
Cell: a = 5.647 Å, b = 7.405 Å, c = 9.536 Å, β = 123.49 °
Na ×4 at 0.9516 0.6502 0.0699; neighbours 5 O at 2.25–2.99 Å
Na ×4 at 0.7920 0.0267 0.0445; neighbours 6 O at 2.30–2.91 Å
Na ×4 at 0.4020 0.2801 0.7767; neighbours 5 O at 2.36–2.48 Å
B ×4 at 0.2791 0.8389 0.3464; neighbours 3 O at 1.38 Å
O ×4 at 0.7490 0.0833 0.7941; neighbours 1 B at 1.38 Å, 5 Na at 2.30–2.45 Å
O ×4 at 0.5144 0.7325 0.4526; neighbours 1 B at 1.39 Å, 5 Na at 2.25–2.48 Å
O ×4 at 0.9408 0.3520 0.1289; neighbours 1 B at 1.39 Å, 6 Na at 2.29–2.99 Å
Volume 83.1 Å³ per formula unit, formation energy -361 kcal/mol

Na3BP2O8
Space group C2/c (No. 15), 112 atoms in the conventional cell
Cell: a = 12.522 Å, b = 10.228 Å, c = 10.123 Å, β = 92.33 °
Na ×8 at 0.2527 0.8902 0.2684; neighbours 7 O at 2.28–2.63 Å
Na ×4 at 0.5000 0.4592 0.2500; neighbours 6 O at 2.23–2.45 Å
Na ×8 at 0.5882 0.1145 0.3795; neighbours 5 O at 2.28–2.89 Å
Na ×4 at 0.5000 0.8504 0.2500; neighbours 8 O at 2.36–2.91 Å
B ×8 at 0.8657 0.8896 0.5015; neighbours 4 O at 1.46–1.49 Å
P ×8 at 0.5857 0.3583 0.5426; neighbours 4 O at 1.49–1.59 Å
P ×8 at 0.3399 0.1291 0.4390; neighbours 4 O at 1.50–1.58 Å
O ×8 at 0.5952 0.6606 0.8963; neighbours 1 P at 1.50 Å, 3 Na at 2.23–2.46 Å
O ×8 at 0.4651 0.6234 0.0809; neighbours 1 B at 1.46 Å, 1 P at 1.59 Å, 2 Na at 2.43–2.91 Å
O ×8 at 0.3697 0.9010 0.0807; neighbours 1 P at 1.50 Å, 3 Na at 2.28–2.45 Å
O ×8 at 0.3483 0.7198 0.9103; neighbours 1 B at 1.46 Å, 1 P at 1.58 Å, 1 Na at 2.44 Å
O ×8 at 0.5964 0.0589 0.1616; neighbours 1 P at 1.50 Å, 4 Na at 2.28–2.63 Å
O ×8 at 0.6320 0.7496 0.1256; neighbours 1 P at 1.49 Å, 3 Na at 2.28–2.89 Å
O ×8 at 0.2194 0.9052 0.9053; neighbours 1 B at 1.46 Å, 1 P at 1.57 Å, 1 Na at 2.55 Å
O ×8 at 0.1348 0.0055 0.0881; neighbours 1 B at 1.49 Å, 1 P at 1.58 Å, 2 Na at 2.45–2.59 Å
Volume 161.9 Å³ per formula unit, formation energy -840 kcal/mol

Na5B2P3O13
Space group P2_1 (No. 4), 46 atoms in the conventional cell
Cell: a = 6.669 Å, b = 11.514 Å, c = 7.623 Å, β = 115.00 °
Na ×2 at 0.1189 0.9011 0.7770; neighbours 6 O at 2.28–2.48 Å
Na ×2 at 0.0238 0.6703 0.9816; neighbours 6 O at 2.38–2.93 Å
Na ×2 at 0.1459 0.3904 0.7674; neighbours 6 O at 2.29–2.43 Å
Na ×2 at 0.5967 0.7642 0.5423; neighbours 8 O at 2.18–2.75 Å
Na ×2 at 0.5519 0.6690 0.0110; neighbours 5 O at 2.32–2.53 Å
B ×2 at 0.7127 0.4853 0.5003; neighbours 4 O at 1.42–1.50 Å
B ×2 at 0.3681 0.5362 0.5070; neighbours 4 O at 1.43–1.51 Å
P ×2 at 0.3419 0.4389 0.1775; neighbours 4 O at 1.50–1.58 Å
P ×2 at 0.6571 0.4209 0.8080; neighbours 4 O at 1.50–1.59 Å
P ×2 at 0.0013 0.6510 0.4922; neighbours 4 O at 1.50–1.59 Å
O ×2 at 0.2530 0.6344 0.5398; neighbours 1 B at 1.45 Å, 1 P at 1.57 Å, 1 Na at 2.73 Å
O ×2 at 0.7642 0.9764 0.6805; neighbours 1 B at 1.49 Å, 1 P at 1.58 Å, 2 Na at 2.33–2.71 Å
O ×2 at 0.7584 0.5224 0.9391; neighbours 1 P at 1.50 Å, 3 Na at 2.38–2.41 Å
O ×2 at 0.7669 0.4005 0.6629; neighbours 1 B at 1.50 Å, 1 P at 1.58 Å, 2 Na at 2.31–2.75 Å
O ×2 at 0.5917 0.9453 0.3390; neighbours 1 B at 1.51 Å, 1 P at 1.59 Å, 2 Na at 2.31–2.59 Å
O ×2 at 0.7511 0.8216 0.9044; neighbours 1 P at 1.51 Å, 4 Na at 2.40–2.59 Å
O ×2 at 0.4258 0.0755 0.4876; neighbours 2 B at 1.42 Å, 1 Na at 2.18 Å
O ×2 at 0.6919 0.0305 0.9714; neighbours 1 P at 1.50 Å, 3 Na at 2.32–2.43 Å
O ×2 at 0.6648 0.3090 0.9117; neighbours 1 P at 1.50 Å, 3 Na at 2.40–2.47 Å
O ×2 at 0.0167 0.2243 0.3523; neighbours 1 P at 1.50 Å, 3 Na at 2.28–2.52 Å
O ×2 at 0.0744 0.0217 0.4933; neighbours 1 B at 1.46 Å, 1 P at 1.59 Å, 2 Na at 2.43–2.48 Å
O ×2 at 0.5937 0.4184 0.3166; neighbours 1 B at 1.50 Å, 1 P at 1.58 Å, 2 Na at 2.32–2.66 Å
O ×2 at 0.1251 0.1947 0.7100; neighbours 1 P at 1.50 Å, 3 Na at 2.29–2.93 Å
Volume 265.2 Å³ per formula unit, formation energy -1383 kcal/mol

Na3BSbPO7
Space group P2_1/m (No. 11), 26 atoms in the conventional cell
Cell: a = 5.396 Å, b = 6.738 Å, c = 9.317 Å, β = 94.46 °
Na ×2 at 0.7197 0.2500 0.4372; neighbours 6 O at 2.40–2.99 Å
Na ×4 at 0.2366 0.0068 0.2584; neighbours 6 O at 2.28–2.61 Å
B ×2 at 0.7475 0.7500 0.4287; neighbours 3 O at 1.32–1.43 Å, 1 Sb at 2.60 Å
Sb ×2 at 0.7061 0.7500 0.1488; neighbours 5 O at 2.00–2.29 Å, 1 B at 2.60 Å
P ×2 at 0.7520 0.2500 0.1049; neighbours 4 O at 1.50–1.56 Å
O ×2 at 0.2734 0.2500 0.4307; neighbours 1 B at 1.32 Å, 4 Na at 2.29–2.99 Å
O ×2 at 0.5310 0.7500 0.3300; neighbours 1 B at 1.43 Å, 1 Sb at 2.00 Å, 3 Na at 2.41–2.64 Å
O ×2 at 0.9635 0.7500 0.3561; neighbours 1 B at 1.39 Å, 1 Sb at 2.29 Å, 3 Na at 2.47–2.49 Å
O ×4 at 0.6362 0.0698 0.1787; neighbours 1 P at 1.55 Å, 1 Sb at 2.21 Å, 2 Na at 2.37–2.70 Å
O ×2 at 0.0298 0.2500 0.1285; neighbours 1 P at 1.50 Å, 2 Na at 2.28 Å
O ×2 at 0.3266 0.7500 0.0599; neighbours 1 P at 1.56 Å, 1 Sb at 2.15 Å, 2 Na at 2.61 Å
Volume 168.9 Å³ per formula unit, formation energy -685 kcal/mol